# Crystal structure (calculated, ±0.03 eV per atom)

### Li2CoAlO4
Space group Pmn2_1 (No. 31), 16 atoms in the conventional cell
Cell: a = 6.172 Å, b = 5.416 Å, c = 4.908 Å
Li ×4 at 0.2505 0.3339 0.9916; neighbours 4 O at 1.94–1.99 Å
Al ×2 at 0.5000 0.1612 0.4988; neighbours 4 O at 1.77 Å
Co ×2 at 0.5000 0.8268 0.9935; neighbours 4 O at 1.85–1.88 Å
O ×2 at 0.5000 0.1505 0.8584; neighbours 1 Al at 1.77 Å, 1 Co at 1.87 Å, 2 Li at 1.95 Å
O ×2 at 0.5000 0.8551 0.3749; neighbours 1 Al at 1.77 Å, 1 Co at 1.88 Å, 2 Li at 1.94 Å
O ×4 at 0.2389 0.6837 0.8956; neighbours 1 Al at 1.77 Å, 1 Co at 1.85 Å, 2 Li at 1.95–1.99 Å
Volume 82.0 Å³ per formula unit, formation energy -18.42 eV per formula unit

---

# Crystal structures (±1.2 kcal/mol per atom)

### Li2CoAlO4
Space group Pnma (No. 62), 32 atoms in the conventional cell
Cell: a = 10.831 Å, b = 6.175 Å, c = 4.943 Å
Li ×8 at 0.9148 0.5008 0.6865
Al ×4 at 0.8303 0.7500 0.1776
Co ×4 at 0.6632 0.7500 0.6825
O ×8 at 0.9069 0.5111 0.2818
O ×4 at 0.8248 0.7500 0.8207
O ×4 at 0.1776 0.7500 0.1962
Volume 82.6 Å³ per formula unit, formation energy -425 kcal/mol

### LuCoAl
Space group Amm2 (No. 38), 24 atoms in the conventional cell
Cell: a = 8.340 Å, b = 5.302 Å, c = 9.089 Å
Lu ×4 at 0.2999 0.5000 0.8337
Lu ×4 at 0.1762 0.5000 0.1703
Al ×4 at 0.2286 0.5000 0.4954
Al ×4 at 0.5000 0.7463 0.0866
Co ×2 at 0.5000 0.5000 0.3338
Co ×4 at 0.0000 0.2691 0.9102
Co ×2 at 0.0000 0.5000 0.6735
Volume 50.2 Å³ per formula unit, formation energy -30 kcal/mol